# Crystal structures (computed, from a machine-learned potential, ±0.05 eV per atom)

FeCu
Space group P4/mmm (No. 123), 2 atoms in the conventional cell
Cell: a = 2.510 Å, c = 3.752 Å
Fe ×1 at 0.0000 0.0000 0.0000; neighbours 8 Fe at 2.51–3.55 Å, 8 Cu at 2.58 Å
Cu ×1 at 0.5000 0.5000 0.5000; neighbours 4 Cu at 2.51 Å, 8 Fe at 2.58 Å
Volume 23.6 Å³ per formula unit, formation energy 0.30 eV per formula unit
Same arrangement of atoms: TiAl, FeNi, VPt, TiAg

Tl2P2TeO14
Space group P2_1/c (No. 14), 38 atoms in the conventional cell
Cell: a = 4.780 Å, b = 16.185 Å, c = 7.159 Å, β = 107.34 °
Tl ×4 at 0.4135 0.6255 0.7546; neighbours 6 O at 2.10–3.08 Å
Te ×2 at 0.0000 0.5000 0.0000; neighbours 6 O at 1.86–2.20 Å
P ×4 at 0.7592 0.6804 0.4297; neighbours 4 O at 1.48–1.80 Å
O ×4 at 0.3902 0.4892 0.1511; neighbours 1 Te at 1.86 Å, 1 Tl at 2.10 Å
O ×4 at 0.0828 0.8990 0.4029; neighbours 1 Te at 1.86 Å, 2 Tl at 2.19–3.08 Å
O ×4 at 0.9484 0.5628 0.2599; neighbours 1 O at 1.31 Å, 1 Te at 2.20 Å
O ×4 at 0.7930 0.6306 0.2131; neighbours 1 O at 1.31 Å, 1 P at 1.80 Å
O ×4 at 0.5976 0.7537 0.3279; neighbours 1 P at 1.48 Å, 1 Tl at 2.14 Å
O ×4 at 0.5924 0.6164 0.5017; neighbours 1 P at 1.49 Å, 1 Tl at 2.23 Å
O ×4 at 0.0713 0.6955 0.5451; neighbours 1 P at 1.49 Å, 1 Tl at 2.18 Å
Volume 264.3 Å³ per formula unit, formation energy -20.47 eV per formula unit